# Relaxed crystal structure (computed, from a machine-learned potential, ±5 kJ/mol per atom)

### MgCo2Ga
Space group Fm-3m (No. 225), 16 atoms in the conventional cell
Cell: a = 5.848 Å
Mg ×4 at 0.5000 0.0000 0.0000; neighbours 8 Co at 2.53 Å, 6 Ga at 2.92 Å
Ga ×4 at 0.0000 0.0000 0.0000; neighbours 8 Co at 2.53 Å, 6 Mg at 2.92 Å
Co ×8 at 0.2500 0.7500 0.7500; neighbours 4 Mg at 2.53 Å, 4 Ga at 2.53 Å, 6 Co at 2.92 Å
Volume 50.0 Å³ per formula unit, formation energy -51 kJ/mol